## Relaxed crystal structures (calculated, from a machine-learned potential, ±1.2 kcal/mol per atom)

### YNi2P2
Space group I4/mmm (No. 139), 10 atoms in the conventional cell
Cell: a = 3.856 Å, c = 9.330 Å
Y ×2 at 0.0000 0.0000 0.0000; neighbours 10 P at 2.96–3.53 Å, 8 Ni at 3.03 Å, 4 Y at 3.86 Å
Ni ×4 at 0.0000 0.5000 0.7500; neighbours 4 P at 2.27 Å, 4 Ni at 2.73 Å, 4 Y at 3.03 Å
P ×4 at 0.5000 0.5000 0.8778; neighbours 4 Ni at 2.27 Å, 1 P at 2.28 Å, 5 Y at 2.96–3.53 Å
Volume 69.4 Å³ per formula unit, formation energy -127 kcal/mol

---

### SrCo2EuO6
Space group Pm (No. 6), 40 atoms in the conventional cell
Cell: a = 7.512 Å, b = 7.509 Å, c = 7.547 Å, β = 90.04 °
Sr ×1 at 0.4932 0.0000 0.9856; neighbours 12 O at 2.43–3.12 Å
Sr ×1 at 0.9857 0.0000 0.9861; neighbours 12 O at 2.44–3.14 Å
Sr ×1 at 0.9893 0.0000 0.4914; neighbours 12 O at 2.42–3.00 Å
Sr ×1 at 0.0103 0.5000 0.0123; neighbours 12 O at 2.44–3.06 Å
Eu ×1 at 0.4726 0.0000 0.4883; neighbours 12 O at 2.34–3.22 Å
Eu ×1 at 0.5182 0.5000 0.0257; neighbours 12 O at 2.34–3.21 Å
Eu ×1 at 0.5199 0.5000 0.5113; neighbours 12 O at 2.33–3.05 Å
Eu ×1 at 0.0183 0.5000 0.5216; neighbours 12 O at 2.31–3.08 Å
Co ×2 at 0.2472 0.2506 0.2493; neighbours 6 O at 1.88–1.94 Å
Co ×2 at 0.2531 0.2500 0.7514; neighbours 6 O at 1.89–1.93 Å
Co ×2 at 0.7535 0.2490 0.2535; neighbours 6 O at 1.88–1.94 Å
Co ×2 at 0.7496 0.2493 0.7504; neighbours 6 O at 1.89–1.93 Å
O ×2 at 0.2893 0.2881 0.9996; neighbours 2 Co at 1.91–1.93 Å, 1 Eu at 2.35 Å, 3 Sr at 2.63–3.14 Å
O ×2 at 0.2250 0.2219 0.4991; neighbours 2 Co at 1.91–1.93 Å, 1 Sr at 2.43 Å, 3 Eu at 2.50–3.05 Å
O ×2 at 0.7134 0.2369 0.0004; neighbours 2 Co at 1.91–1.94 Å, 3 Sr at 2.43–2.98 Å, 1 Eu at 2.47 Å
O ×2 at 0.7802 0.2976 0.5012; neighbours 2 Co at 1.92 Å, 3 Eu at 2.35–3.22 Å, 1 Sr at 2.73 Å
O ×2 at 0.5000 0.2850 0.2859; neighbours 2 Co at 1.94 Å, 3 Eu at 2.35–2.64 Å, 1 Sr at 3.12 Å
O ×2 at 0.5010 0.2249 0.7004; neighbours 2 Co at 1.91 Å, 3 Eu at 2.34–3.21 Å, 1 Sr at 2.74 Å
O ×2 at 1.0000 0.2221 0.2218; neighbours 2 Co at 1.88 Å, 3 Sr at 2.44–2.63 Å, 1 Eu at 3.08 Å
O ×2 at 0.0006 0.2887 0.7656; neighbours 2 Co at 1.91 Å, 1 Eu at 2.43 Å, 3 Sr at 2.45–3.00 Å
O ×1 at 0.2886 0.0000 0.2345; neighbours 2 Co at 1.91 Å, 1 Eu at 2.36 Å, 3 Sr at 2.43–2.97 Å
O ×1 at 0.2303 0.0000 0.7743; neighbours 2 Co at 1.89 Å, 3 Sr at 2.44–2.80 Å, 1 Eu at 2.82 Å
O ×1 at 0.2218 0.5000 0.2919; neighbours 2 Co at 1.91 Å, 3 Eu at 2.31–3.00 Å, 1 Sr at 2.64 Å
O ×1 at 0.2806 0.5000 0.7084; neighbours 2 Co at 1.92 Å, 3 Eu at 2.33–2.99 Å, 1 Sr at 3.06 Å
O ×1 at 0.7128 0.0000 0.2909; neighbours 2 Co at 1.92 Å, 1 Eu at 2.34 Å, 3 Sr at 2.57–3.08 Å
O ×1 at 0.7672 0.0000 0.7231; neighbours 2 Co at 1.89 Å, 3 Sr at 2.42–2.86 Å, 1 Eu at 2.83 Å
O ×1 at 0.7642 0.5000 0.2223; neighbours 2 Co at 1.90 Å, 3 Eu at 2.37–2.96 Å, 1 Sr at 2.44 Å
O ×1 at 0.7013 0.5000 0.7750; neighbours 2 Co at 1.93 Å, 3 Eu at 2.34–3.06 Å, 1 Sr at 2.93 Å
Volume 106.4 Å³ per formula unit, formation energy -489 kcal/mol

---

### Nd2O3
Space group Immm (No. 71), 10 atoms in the conventional cell
Cell: a = 3.562 Å, b = 4.341 Å, c = 11.493 Å
Nd ×4 at 0.0000 0.5000 0.6483; neighbours 6 O at 2.32–2.46 Å
O ×2 at 0.0000 0.0000 0.0000; neighbours 4 Nd at 2.46 Å
O ×4 at 0.5000 0.5000 0.7814; neighbours 4 Nd at 2.32–2.35 Å
Volume 88.9 Å³ per formula unit, formation energy -418 kcal/mol

---

### Mg2Sn
Space group Cmcm (No. 63), 12 atoms in the conventional cell
Cell: a = 3.362 Å, b = 15.450 Å, c = 5.454 Å
Mg ×4 at 0.5000 0.8861 0.7500; neighbours 4 Sn at 3.06–3.19 Å, 8 Mg at 3.10–3.36 Å
Mg ×4 at 0.5000 0.5548 0.7500; neighbours 2 Sn at 3.07 Å, 10 Mg at 3.10–3.36 Å
Sn ×4 at 0.0000 0.7208 0.7500; neighbours 6 Mg at 3.06–3.19 Å, 6 Sn at 3.33–3.36 Å
Volume 70.8 Å³ per formula unit, formation energy -3 kcal/mol

---

### NaMo2P2O9
Space group Pnma (No. 62), 56 atoms in the conventional cell
Cell: a = 14.309 Å, b = 6.552 Å, c = 7.719 Å
Na ×4 at 0.2779 0.2500 0.8474; neighbours 6 O at 2.41–2.97 Å
Mo ×4 at 0.3814 0.2500 0.3505; neighbours 6 O at 1.90–2.12 Å
Mo ×4 at 0.5000 0.0000 0.0000; neighbours 6 O at 2.08–2.11 Å
P ×4 at 0.4365 0.7500 0.3503; neighbours 4 O at 1.51–1.57 Å
P ×4 at 0.1938 0.2500 0.3964; neighbours 4 O at 1.53–1.55 Å
O ×8 at 0.8662 0.5568 0.5927; neighbours 1 P at 1.53 Å, 1 Mo at 2.08 Å, 1 Na at 2.42 Å
O ×4 at 0.9884 0.7500 0.3288; neighbours 1 P at 1.57 Å, 2 Mo at 2.11 Å
O ×4 at 0.4501 0.2500 0.1399; neighbours 3 Mo at 1.90–2.09 Å
O ×4 at 0.2531 0.2500 0.2288; neighbours 1 P at 1.55 Å, 1 Mo at 2.06 Å, 1 Na at 2.97 Å
O ×8 at 0.8737 0.9356 0.1429; neighbours 1 P at 1.51 Å, 1 Mo at 2.06 Å, 1 Na at 2.49 Å
O ×4 at 0.4881 0.2500 0.5128; neighbours 1 P at 1.51 Å, 1 Mo at 1.97 Å
O ×4 at 0.2282 0.7500 0.0355; neighbours 1 P at 1.55 Å, 1 Mo at 2.12 Å, 1 Na at 2.41 Å
Volume 180.9 Å³ per formula unit, formation energy -723 kcal/mol

---

### LuNi2Ga
Space group Fm-3m (No. 225), 16 atoms in the conventional cell
Cell: a = 6.162 Å
Lu ×4 at 0.0000 0.0000 0.0000; neighbours 8 Ni at 2.67 Å, 6 Ga at 3.08 Å, 12 Lu at 4.36 Å
Ga ×4 at 0.0000 0.5000 0.0000; neighbours 8 Ni at 2.67 Å, 6 Lu at 3.08 Å
Ni ×8 at 0.2500 0.7500 0.7500; neighbours 4 Lu at 2.67 Å, 4 Ga at 2.67 Å, 6 Ni at 3.08 Å
Volume 58.5 Å³ per formula unit, formation energy -48 kcal/mol

---

### MgMnAlS4
Space group C2/c (No. 15), 28 atoms in the conventional cell
Cell: a = 9.931 Å, b = 9.915 Å, c = 7.264 Å, β = 132.23 °
Mg ×4 at 0.5000 0.6192 0.2500; neighbours 4 S at 2.40–2.43 Å
Mn ×4 at 0.7500 0.7500 0.0000; neighbours 6 S at 2.36–2.65 Å
Al ×4 at 0.5000 0.0000 0.5000; neighbours 6 S at 2.37–2.48 Å
S ×8 at 0.5084 0.7617 0.9912; neighbours 2 Mn at 2.36–2.65 Å, 1 Al at 2.37 Å, 1 Mg at 2.40 Å
S ×8 at 0.7218 0.0106 0.4600; neighbours 1 Mn at 2.39 Å, 2 Al at 2.41–2.48 Å, 1 Mg at 2.43 Å
Volume 132.4 Å³ per formula unit, formation energy -201 kcal/mol

---

### Rb5Au3O2
Space group Pbam (No. 55), 20 atoms in the conventional cell
Cell: a = 7.293 Å, b = 14.210 Å, c = 5.627 Å
Rb ×4 at 0.1723 0.8969 0.5000; neighbours 2 O at 2.81 Å, 6 Au at 3.41–3.84 Å
Rb ×2 at 0.0000 0.5000 0.0000; neighbours 2 O at 2.82 Å, 6 Au at 3.65 Å
Rb ×4 at 0.1099 0.2363 0.0000; neighbours 2 O at 2.70–2.77 Å, 5 Au at 3.45–3.80 Å, 2 Rb at 3.67 Å
Au ×4 at 0.1518 0.6438 0.5000; neighbours 10 Rb at 3.54–3.84 Å
Au ×2 at 0.5000 0.5000 0.0000; neighbours 2 O at 2.01 Å, 8 Rb at 3.41–3.65 Å
O ×4 at 0.1769 0.8913 0.0000; neighbours 1 Au at 2.01 Å, 5 Rb at 2.70–2.82 Å
Volume 291.6 Å³ per formula unit, formation energy -168 kcal/mol

## Mixtures of solids and their lowest-energy products at 0 K

Y2O3 + Bi: no products of lower energy found
Pm2Se3 + W: no products of lower energy found
OsSe2 + 2 Eu → Os + 2 EuSe   -198 ± 4 kcal/mol
YCl3 + Pa: no products of lower energy found

## Isostructural YGO3, G = Sc, V, Cr, Mn, Fe and Co, P6_3cm (No. 185) (±0.03 eV/atom)

compound  a (Å)  c (Å)   volume per formula unit (Å³)  G–O distance (Å)  formation energy (eV/atom)
YScO3     6.151  12.134  66.3                          2.03              -3.960
YVO3      6.016  11.893  62.1                          1.90              -3.200
YCrO3     5.996  11.786  61.2                          1.92              -3.026
YMnO3     6.116  11.398  61.5                          1.87              -3.075
YFeO3     6.049  11.673  61.7                          1.91              -2.876
YCoO3     6.060  11.424  60.6                          1.84              -2.535

## Isostructural YL2O4, L = Cr, Mn, Fe and Co, C2/c (No. 15) (±3 kJ/mol per atom)

compound  a (Å)  b (Å)  c (Å)  β (°)  L–O distance (Å)  energy of formation (kJ/mol)
YCr2O4    6.710  9.870  5.776  125.3  1.97              -1847
YMn2O4    6.897  9.514  5.948  123.0  1.91              -1824
YFe2O4    6.723  9.657  5.882  124.7  1.99              -1623
YCo2O4    6.555  9.534  5.701  124.7  1.94              -1473

## Solid-state reactions, energies at 0 K

3 Y2O3 + Al2O3 → 2 Y3AlO6
Formation energies (kJ/mol): Y2O3 -1923.9; Al2O3 -1684.9; Y3AlO6 -3735.1.
ΔE = 2×(-3735.1) − 3×(-1923.9) − 1×(-1684.9) ≈ -14 ± 30 kJ/mol

2 EuI2 + CsI → CsEu2I5
Formation energies (kJ/mol): EuI2 -557.7; CsI -348.2; CsEu2I5 -1483.4.
ΔE = 1×(-1483.4) − 2×(-557.7) − 1×(-348.2) ≈ -20 ± 6 kJ/mol

Bi2S3 + Sm2S3 → 2 SmBiS3
Formation energies (kJ/mol): Bi2S3 -144; Sm2S3 -1152; SmBiS3 -642.
ΔE = 2×(-642) − 1×(-144) − 1×(-1152) = 12 ± 20 kJ/mol

3 WO3 + TeO3 → W3TeO12
Formation energies (kJ/mol): WO3 -851; TeO3 -383; W3TeO12 -2899.
ΔE = 1×(-2899) − 3×(-851) − 1×(-383) = 37 ± 50 kJ/mol

GaBr3 + SeBr4 → GaSeBr7
Formation energies (kJ/mol): GaBr3 -373; SeBr4 -49; GaSeBr7 -452.
ΔE = 1×(-452) − 1×(-373) − 1×(-49) = -30 ± 30 kJ/mol

BiBr3 + AuBr3 → BiAuBr6
Formation energies (kJ/mol): BiBr3 -260.7; AuBr3 -39.5; BiAuBr6 -312.6.
ΔE = 1×(-312.6) − 1×(-260.7) − 1×(-39.5) ≈ -12 ± 6 kJ/mol

3 BaS + TiS2 → Ba3TiS5
Formation energies (kJ/mol): BaS -473.4; TiS2 -409.5; Ba3TiS5 -1886.8.
ΔE = 1×(-1886.8) − 3×(-473.4) − 1×(-409.5) ≈ -57 ± 20 kJ/mol

CsI + MgI2 → CsMgI3
Formation energies (kJ/mol): CsI -348.2; MgI2 -367.5; CsMgI3 -727.1.
ΔE = 1×(-727.1) − 1×(-348.2) − 1×(-367.5) ≈ -11 ± 4 kJ/mol

AsF5 + XeF2 → XeAsF7
Formation energies (kJ/mol): AsF5 -1275.8; XeF2 -151.6; XeAsF7 -1476.2.
ΔE = 1×(-1476.2) − 1×(-1275.8) − 1×(-151.6) ≈ -49 ± 6 kJ/mol

KF + 2 TeF4 → KTe2F9
Formation energies (kJ/mol): KF -568.1; TeF4 -1034.5; KTe2F9 -2735.8.
ΔE = 1×(-2735.8) − 1×(-568.1) − 2×(-1034.5) ≈ -99 ± 30 kJ/mol

## Mixtures of solids and their lowest-energy products at 0 K

Y2O3 + Ni: no products of lower energy found

CaCl2 + 2 K -> Ca + 2 KCl
Formation energies (kJ/mol): CaCl2 -801; K 0; Ca 0; KCl -437.
ΔE = 1×(0) + 2×(-437) − 1×(-801) − 2×(0) = -73 ± 10 kJ/mol

MgI2 + ErI3: no products of lower energy found

KI + Pm: no products of lower energy found

MgF2 + 2 Na -> Mg + 2 NaF
Formation energies (kJ/mol): MgF2 -1127; Na 0; Mg 0; NaF -576.
ΔE = 1×(0) + 2×(-576) − 1×(-1127) − 2×(0) = -25 ± 10 kJ/mol

2 ReO2 + 3 Np2O5 -> 6 NpO2 + Re2O7
Formation energies (kJ/mol): ReO2 -446.4; Np2O5 -2175.2; NpO2 -1064.4; Re2O7 -1286.8.
ΔE = 6×(-1064.4) + 1×(-1286.8) − 2×(-446.4) − 3×(-2175.2) ≈ -255 ± 40 kJ/mol

Y2O3 + CuO: no products of lower energy found
NiO + Zn → Ni + ZnO   -1.19 ± 0.06 eV
HfBr4 + HBr: no products of lower energy found
BiI3 + HgI2: no products of lower energy found

## Solid-state reactions, energies at 0 K

Y2O3 + 2 GdCl3 ⟶ 2 YCl3 + Gd2O3
Formation energies (eV): Y2O3 -19.940; GdCl3 -10.527; YCl3 -10.550; Gd2O3 -19.061.
ΔE = 2×(-10.550) + 1×(-19.061) − 1×(-19.940) − 2×(-10.527) ≈ 0.83 ± 0.2 eV

3 MgF2 + Al2Se3 ⟶ 3 MgSe + 2 AlF3
Formation energies (eV): MgF2 -11.684; Al2Se3 -5.270; MgSe -3.044; AlF3 -15.703.
ΔE = 3×(-3.044) + 2×(-15.703) − 3×(-11.684) − 1×(-5.270) ≈ -0.22 ± 0.4 eV

2 La2S3 + 3 ZrI4 ⟶ 4 LaI3 + 3 ZrS2
Formation energies (eV): La2S3 -12.452; ZrI4 -5.165; LaI3 -6.978; ZrS2 -5.228.
ΔE = 4×(-6.978) + 3×(-5.228) − 2×(-12.452) − 3×(-5.165) ≈ -3.20 ± 0.6 eV

## Mixtures of solids and their lowest-energy products at 0 K

Y2O3 + Th: no products of lower energy found
Gd2O3 + V2O5 ⟶ 2 GdVO4   -2.82 ± 0.2 eV
Al2O3 + Sn: no products of lower energy found
Ce2Te3 + Cd: no products of lower energy found
Sb2Se3 + CeSe2: no products of lower energy found
BiCl3 + ThCl4: no products of lower energy found
BeF2 + FeF3: no products of lower energy found
CrI3 + PbI2: no products of lower energy found

## Median bond lengths in relaxed crystals

bond,neighbours,"average length, median (Å)","average length, middle 80% (Å)",crystals,example
Y(III)–O,4,2.15,2.14–2.16,8,Cs5YO4
Y(III)–O,6,2.24,2.20–2.29,135,Y2Si2O7
Y(III)–O,7,2.35,2.31–2.42,38,Na7MgY3P6O24
Y(III)–O,8,2.37,2.33–2.42,25,NaYP4O12